Crystal structures (computed, ±0.05 eV/atom)

BaZrF6
Space group Cmme (No. 67), 32 atoms in the conventional cell
Cell: a = 7.575 Å, b = 11.440 Å, c = 5.427 Å
Ba ×4 at 0.0000 0.2500 0.4378; neighbours 10 F at 2.60–2.91 Å
Zr ×4 at 0.7500 0.0000 0.0000; neighbours 8 F at 2.03–2.21 Å
F ×16 at 0.1925 0.1266 0.7511; neighbours 1 Zr at 2.03 Å, 2 Ba at 2.65–2.91 Å
F ×8 at 0.0000 0.9341 0.8421; neighbours 2 Zr at 2.21 Å, 1 Ba at 2.60 Å
Volume 117.6 Å³ per formula unit, formation energy -4.123 eV/atom

Ba3ZrF10
Space group Cmcm (No. 63), 56 atoms in the conventional cell
Cell: a = 10.920 Å, b = 13.208 Å, c = 6.054 Å
Ba ×8 at 0.7136 0.8883 0.2500; neighbours 11 F at 2.66–3.08 Å
Ba ×4 at 0.5000 0.6116 0.2500; neighbours 8 F at 2.60–2.68 Å
Zr ×4 at 0.5000 0.1795 0.2500; neighbours 8 F at 2.04–2.16 Å
F ×8 at 0.1385 0.0000 0.0000; neighbours 4 Ba at 2.60–2.66 Å
F ×16 at 0.3828 0.2687 0.0397; neighbours 1 Zr at 2.16 Å, 3 Ba at 2.68–2.91 Å
F ×8 at 0.3372 0.0952 0.2500; neighbours 1 Zr at 2.10 Å, 3 Ba at 2.79–3.08 Å
F ×8 at 0.5000 0.8979 0.0408; neighbours 1 Zr at 2.04 Å, 2 Ba at 2.66 Å
Volume 218.3 Å³ per formula unit, formation energy -4.186 eV/atom

BaFe12
Space group P6_3mc (No. 186), 26 atoms in the conventional cell
Cell: a = 4.730 Å, c = 20.976 Å
Ba ×2 at 0.3333 0.6667 0.7379; neighbours 15 Fe at 3.17–3.75 Å, 6 Ba at 4.73 Å
Fe ×2 at 0.6667 0.3333 0.5163; neighbours 16 Fe at 2.47–2.87 Å
Fe ×2 at 0.3333 0.6667 0.4746; neighbours 16 Fe at 2.62–2.87 Å
Fe ×2 at 0.0000 0.0000 0.4972; neighbours 12 Fe at 2.37–2.77 Å
Fe ×2 at 0.6667 0.3333 0.6341; neighbours 7 Fe at 2.47–2.55 Å, 3 Ba at 3.49 Å
Fe ×2 at 0.3333 0.6667 0.3497; neighbours 10 Fe at 2.62–2.83 Å, 3 Ba at 3.60 Å
Fe ×6 at 0.3404 0.1702 0.4051; neighbours 11 Fe at 2.31–2.78 Å, 1 Ba at 3.75 Å
Fe ×6 at 0.6622 0.8311 0.5891; neighbours 10 Fe at 2.33–2.82 Å, 1 Ba at 3.40 Å
Fe ×2 at 0.0000 0.0000 0.8145; neighbours 6 Fe at 2.36–2.83 Å, 3 Ba at 3.17 Å
Volume 203.2 Å³ per formula unit, formation energy 0.375 eV/atom